# Crystal structures (calculated, ±0.07 eV/atom)

### Si7CN10
Space group Pc (No. 7), 36 atoms in the conventional cell
Cell: a = 7.041 Å, b = 6.878 Å, c = 9.795 Å, β = 106.98 °
Si ×2 at 0.5529 0.4751 0.8253
Si ×2 at 0.4088 0.4742 0.0211
Si ×2 at 0.0582 0.9861 0.0988
Si ×2 at 0.6391 0.8683 0.0056
Si ×2 at 0.8252 0.1314 0.8135
Si ×2 at 0.2812 0.1045 0.8957
Si ×2 at 0.4678 0.8826 0.7036
C ×2 at 0.1210 0.2637 0.5457
N ×2 at 0.7357 0.3500 0.8038
N ×2 at 0.5651 0.6298 0.9732
N ×2 at 0.3636 0.3342 0.8732
N ×2 at 0.1837 0.5959 0.0118
N ×2 at 0.2530 0.9635 0.7445
N ×2 at 0.4592 0.6338 0.6808
N ×2 at 0.8495 0.9313 0.1419
N ×2 at 0.0575 0.1019 0.9430
N ×2 at 0.6685 0.9464 0.8445
N ×2 at 0.4523 0.0030 0.0434
Volume 226.8 Å³ per formula unit, formation energy -0.864 eV/atom

### SiCN
Space group F-43m (No. 216), 12 atoms in the conventional cell
Cell: a = 4.730 Å
Si ×4 at 0.5000 0.0000 0.0000
C ×4 at 0.2500 0.7500 0.7500
N ×4 at 0.7500 0.7500 0.7500
Volume 26.5 Å³ per formula unit, formation energy 1.653 eV/atom
Same arrangement of atoms: LiCuO, YCdGa

### Tb2Si4CN6
Space group P2_1/c (No. 14), 52 atoms in the conventional cell
Cell: a = 5.928 Å, b = 9.891 Å, c = 11.879 Å, β = 119.62 °
Tb ×4 at 0.8388 0.0867 0.5788
Tb ×4 at 0.1675 0.9370 0.9029
Si ×4 at 0.3360 0.2895 0.5791
Si ×4 at 0.8245 0.2709 0.8405
Si ×4 at 0.4933 0.0203 0.7487
Si ×4 at 0.3017 0.2916 0.8240
C ×4 at 0.4773 0.2083 0.7457
N ×4 at 0.4390 0.4577 0.6018
N ×4 at 0.8011 0.4453 0.8613
N ×4 at 0.2667 0.4626 0.7821
N ×4 at 0.9969 0.2083 0.9977
N ×4 at 0.9843 0.2354 0.7547
N ×4 at 0.4630 0.2801 0.9899
Volume 151.4 Å³ per formula unit, formation energy -1.353 eV/atom

### Sm2C3N6
Space group C2/m (No. 12), 22 atoms in the conventional cell
Cell: a = 14.475 Å, b = 3.882 Å, c = 5.264 Å, β = 95.53 °
Sm ×4 at 0.1348 0.0000 0.0714
C ×4 at 0.1717 0.5000 0.5955
C ×2 at 0.5000 0.5000 0.5000
N ×4 at 0.0118 0.0000 0.7337
N ×4 at 0.3105 0.0000 0.1682
N ×4 at 0.3426 0.0000 0.6346
Volume 147.2 Å³ per formula unit, formation energy -0.777 eV/atom

### SmThCN
Space group R3m (No. 160), 12 atoms in the conventional cell
Cell: a = 3.686 Å, c = 17.851 Å
Sm ×3 at 0.6667 0.3333 0.0844
Th ×3 at 0.0000 0.0000 0.2505
C ×3 at 0.6667 0.3333 0.3303
N ×3 at 0.3333 0.6667 0.1683
Volume 70.0 Å³ per formula unit, formation energy -1.021 eV/atom
Same arrangement of atoms: ZrNbCN, HfTiCN, MnFeSeS, TiTaCN

### Sn11C2N10
Space group P1 (No. 1), 46 atoms in the conventional cell
Cell: a = 3.279 Å, b = 15.778 Å, c = 16.005 Å, α = 90.73 °, β = 91.01 °, γ = 93.42 °
Sn ×1 at 0.9345 0.4969 0.5019
Sn ×1 at 0.0073 0.0003 0.9989
Sn ×1 at 0.6724 0.1644 0.0479
Sn ×1 at 0.3334 0.8354 0.9504
Sn ×1 at 0.7271 0.6689 0.4476
Sn ×1 at 0.2903 0.3341 0.5531
Sn ×1 at 0.3447 0.9577 0.7394
Sn ×1 at 0.6584 0.0403 0.2575
Sn ×1 at 0.4907 0.5410 0.2473
Sn ×1 at 0.5064 0.4603 0.7546
Sn ×1 at 0.7807 0.2721 0.7398
Sn ×1 at 0.2279 0.7296 0.2608
Sn ×1 at 0.7940 0.7764 0.7626
Sn ×1 at 0.2092 0.2223 0.2363
Sn ×1 at 0.7094 0.1632 0.4189
Sn ×1 at 0.2927 0.8330 0.5790
Sn ×1 at 0.7592 0.6704 0.0799
Sn ×1 at 0.2542 0.3307 0.9208
Sn ×1 at 0.2602 0.6080 0.8846
Sn ×1 at 0.7446 0.3928 0.1172
Sn ×1 at 0.7686 0.8952 0.3909
Sn ×1 at 0.2371 0.1064 0.6098
C ×1 at 0.7848 0.3481 0.3516
C ×1 at 0.1870 0.6492 0.6496
C ×1 at 0.8947 0.8616 0.1515
C ×1 at 0.1213 0.1400 0.8477
N ×1 at 0.6844 0.1528 0.1812
N ×1 at 0.3193 0.8463 0.8172
N ×1 at 0.7073 0.6594 0.3142
N ×1 at 0.3016 0.3426 0.6864
N ×1 at 0.2461 0.8300 0.3427
N ×1 at 0.7599 0.1719 0.6576
N ×1 at 0.2286 0.3268 0.1633
N ×1 at 0.7760 0.6733 0.8375
N ×1 at 0.2586 0.6355 0.1612
N ×1 at 0.7552 0.3664 0.8393
N ×1 at 0.8129 0.8775 0.6697
N ×1 at 0.1890 0.1206 0.3286
N ×1 at 0.7322 0.2707 0.3253
N ×1 at 0.2691 0.7268 0.6736
N ×1 at 0.7848 0.7862 0.1733
N ×1 at 0.2290 0.2158 0.8264
N ×1 at 0.8378 0.4193 0.3751
N ×1 at 0.1005 0.5780 0.6290
N ×1 at 0.0035 0.9322 0.1327
N ×1 at 0.0135 0.0694 0.8662
Volume 413.1 Å³ per formula unit, formation energy 0.303 eV/atom